## Relaxed crystal structures (calculated, ±0.05 eV per atom)

MnGeP2
Space group I-42d (No. 122), 16 atoms in the conventional cell
Cell: a = 5.628 Å, c = 10.577 Å
Mn ×4 at 0.0000 0.0000 0.5000; neighbours 4 P at 2.46 Å
Ge ×4 at 0.5000 0.5000 0.5000; neighbours 4 P at 2.32 Å
P ×8 at 0.2707 0.2500 0.6250; neighbours 2 Ge at 2.32 Å, 2 Mn at 2.46 Å
Volume 83.8 Å³ per formula unit, formation energy -0.88 eV per formula unit

---

LiNdZn2
Space group Fm-3m (No. 225), 16 atoms in the conventional cell
Cell: a = 6.861 Å
Li ×4 at 0.0000 0.0000 0.0000; neighbours 8 Zn at 2.97 Å, 6 Nd at 3.43 Å
Nd ×4 at 0.0000 0.5000 0.0000; neighbours 8 Zn at 2.97 Å, 6 Li at 3.43 Å, 12 Nd at 4.85 Å
Zn ×8 at 0.7500 0.2500 0.2500; neighbours 4 Nd at 2.97 Å, 4 Li at 2.97 Å
Volume 80.7 Å³ per formula unit, formation energy -0.94 eV per formula unit

---

SbNF4
Space group P2_1/c (No. 14), 48 atoms in the conventional cell
Cell: a = 10.547 Å, b = 5.190 Å, c = 16.860 Å, β = 115.13 °
Sb ×4 at 0.1308 0.5972 0.4502; neighbours 3 F at 1.88–2.08 Å
Sb ×4 at 0.7978 0.2091 0.2849; neighbours 6 F at 1.84–2.02 Å
N ×4 at 0.5162 0.5485 0.0977; neighbours 1 N at 1.10 Å
N ×4 at 0.5712 0.1815 0.4359; neighbours 1 N at 1.10 Å
F ×4 at 0.1013 0.3425 0.5236; neighbours 1 Sb at 1.92 Å
F ×4 at 0.2617 0.3653 0.4418; neighbours 1 Sb at 1.88 Å
F ×4 at 0.9819 0.3955 0.3457; neighbours 2 Sb at 2.02–2.08 Å
F ×4 at 0.7162 0.5261 0.2807; neighbours 1 Sb at 1.84 Å
F ×4 at 0.8179 0.2768 0.1813; neighbours 1 Sb at 1.88 Å
F ×4 at 0.9123 0.9214 0.3033; neighbours 1 Sb at 1.86 Å
F ×4 at 0.6307 0.0355 0.2295; neighbours 1 Sb at 1.84 Å
F ×4 at 0.8092 0.1629 0.3986; neighbours 1 Sb at 1.89 Å
Volume 104.5 Å³ per formula unit, formation energy -11.88 eV per formula unit

---

Eu2FeSbO7
Space group Imma (No. 74), 44 atoms in the conventional cell
Cell: a = 7.232 Å, b = 7.335 Å, c = 10.264 Å
Eu ×4 at 0.2500 0.2500 0.2500; neighbours 8 O at 2.21–2.54 Å
Eu ×4 at 0.5000 0.5000 0.0000; neighbours 8 O at 2.25–2.53 Å
Fe ×4 at 0.2500 0.2500 0.7500; neighbours 6 O at 2.01–2.05 Å
Sb ×4 at 0.0000 0.0000 0.0000; neighbours 6 O at 1.96–1.99 Å
O ×4 at 0.5000 0.7500 0.8734; neighbours 4 Eu at 2.21–2.25 Å
O ×4 at 0.5000 0.7500 0.1638; neighbours 2 Fe at 2.01 Å, 2 Eu at 2.49 Å
O ×4 at 0.0000 0.2500 0.0756; neighbours 2 Sb at 1.99 Å, 2 Eu at 2.54 Å
O ×16 at 0.2009 0.0378 0.8746; neighbours 1 Sb at 1.96 Å, 1 Fe at 2.05 Å, 2 Eu at 2.49–2.53 Å
Volume 136.1 Å³ per formula unit, formation energy -28.53 eV per formula unit

---

Rb2NaScCl6
Space group Fm-3m (No. 225), 40 atoms in the conventional cell
Cell: a = 10.269 Å
Rb ×8 at 0.2500 0.2500 0.7500; neighbours 12 Cl at 3.63 Å
Na ×4 at 0.5000 0.5000 0.5000; neighbours 6 Cl at 2.67 Å
Sc ×4 at 0.5000 0.0000 0.5000; neighbours 6 Cl at 2.46 Å
Cl ×24 at 0.2400 0.5000 0.5000; neighbours 1 Sc at 2.46 Å, 1 Na at 2.67 Å, 4 Rb at 3.63 Å
Volume 270.7 Å³ per formula unit, formation energy -23.88 eV per formula unit

---

Li7Co5O12
Space group P-1 (No. 2), 24 atoms in the conventional cell
Cell: a = 4.913 Å, b = 5.603 Å, c = 7.402 Å, α = 79.06 °, β = 70.96 °, γ = 89.98 °
Li ×2 at 0.5010 0.7373 0.0005; neighbours 6 O at 2.03–2.12 Å
Li ×2 at 0.4878 0.5807 0.6741; neighbours 6 O at 1.97–2.15 Å
Li ×2 at 0.4931 0.0839 0.6677; neighbours 6 O at 1.97–2.11 Å
Li ×1 at 0.0000 0.5000 0.0000; neighbours 6 O at 1.99–2.03 Å
Co ×1 at 0.0000 0.0000 0.0000; neighbours 6 O at 1.87–1.91 Å
Co ×2 at 0.9964 0.8299 0.6708; neighbours 6 O at 1.87–1.92 Å
Co ×2 at 0.0035 0.6661 0.3305; neighbours 6 O at 1.88–1.93 Å
O ×2 at 0.2228 0.9573 0.1707; neighbours 3 Co at 1.91 Å, 3 Li at 2.10 Å
O ×2 at 0.2211 0.8069 0.8333; neighbours 2 Co at 1.87 Å, 4 Li at 1.98–2.12 Å
O ×2 at 0.2313 0.4532 0.1853; neighbours 2 Co at 1.87 Å, 4 Li at 1.97–2.04 Å
O ×2 at 0.2211 0.2767 0.8339; neighbours 2 Co at 1.87 Å, 4 Li at 1.97–2.10 Å
O ×2 at 0.2139 0.1216 0.5082; neighbours 3 Co at 1.91 Å, 3 Li at 2.07–2.15 Å
O ×2 at 0.2175 0.6230 0.5099; neighbours 3 Co at 1.90–1.93 Å, 3 Li at 2.06–2.13 Å
Volume 188.7 Å³ per formula unit, formation energy -41.77 eV per formula unit